Lowest-energy products of mixtures of solids, 0 K (calculated)

CrF3 + Fe: no products of lower energy found
BiI3 + NiI2: no products of lower energy found
IrBr3 + 3 Cu -> Ir + 3 CuBr   −1.57 ± 0.14 eV
GeF4 + HoF3: no products of lower energy found


Ho2O3 + Gd2O3: no products of lower energy found
PtO2 + WO3: no products of lower energy found
GeF4 + 4 Rb → Ge + 4 RbF   -238 ± 4 kcal/mol
ZnI2 + MgI2: no products of lower energy found
H2S + Cd → H2 + CdS   -24 ± 5 kcal/mol
BaSe + La: no products of lower energy found


Al2Se3 + Re: no products of lower energy found

La2S3 + Ag: no products of lower energy found

Yb2S3 + TiS2: no products of lower energy found


3 PbCl4 + 4 Eu = Pb + 4 EuCl2 + 2 PbCl2   -2981 ± 40 kJ/mol
GdCl3 + CoCl2: no products of lower energy found
PrI3 + FeI2: no products of lower energy found